# ErAuSn polymorphs (computed, ±1.9 kJ/mol)

a) P6_3mc, 66.6 Å³ per formula unit, energy above the lowest 6.5 kJ/mol
   Er: 6 Au at 2.95–3.54 Å, 6 Sn at 3.11–3.34 Å, 8 Er at 3.65–4.59 Å
   Sn: 4 Au at 2.75–2.92 Å, 6 Er at 3.11–3.34 Å
   Au: 4 Sn at 2.75–2.92 Å, 6 Er at 2.95–3.54 Å

b) F-43m, 71.4 Å³ per formula unit, energy above the lowest 0.0 kJ/mol
   Er: 4 Au at 2.85 Å, 6 Sn at 3.29 Å, 12 Er at 4.66 Å
   Sn: 4 Au at 2.85 Å, 6 Er at 3.29 Å
   Au: 4 Sn at 2.85 Å, 4 Er at 2.85 Å

# ErBiW2O9 polymorphs (±7 meV/atom)

A) Pnma, 175.7 Å³ per formula unit, energy above the lowest 0 meV/atom
   Er: 9 O at 2.22–3.01 Å
   Bi: 6 O at 2.21–2.69 Å
   W: 5 to 6 O at 1.77–2.17 Å
   O: 1 to 2 W at 1.77–2.17 Å, 0 to 2 Er at 2.22–3.01 Å, 0 to 3 Bi at 2.21–2.69 Å

B) P2_1/m, 175.7 Å³ per formula unit, energy above the lowest 1 meV/atom
   Er: 9 O at 2.22–3.01 Å
   Bi: 6 O at 2.21–2.69 Å
   W: 5 to 6 O at 1.77–2.17 Å
   O: 1 to 2 W at 1.77–2.17 Å, 0 to 2 Er at 2.22–3.01 Å, 0 to 3 Bi at 2.21–2.69 Å